Crystal structures (computed, ±3 kJ/mol per atom)

Sr6Ca2Co5Fe3O20
Space group P1 (No. 1), 144 atoms in the conventional cell
Cell: a = 10.767 Å, b = 11.126 Å, c = 17.355 Å, α = 108.62 °, β = 107.99 °, γ = 90.03 °
Sr: neighbours 9 O at 2.38–3.28 Å
Ca: neighbours 8 O at 2.29–3.05 Å
Fe: neighbours 4 O at 1.84–1.91 Å
Co: neighbours 4 to 6 O at 1.79–2.34 Å
O: neighbours 0 to 2 Co at 1.79–2.34 Å, 0 to 4 Sr at 2.38–3.28 Å, 0 to 4 Ca at 2.29–3.05 Å, 0 to 2 Fe at 1.84–1.91 Å
Volume 465.6 Å³ per formula unit, formation energy -7754 kJ/mol

---

Sr2Ca6Co7FeO24
Space group P1 (No. 1), 40 atoms in the conventional cell
Cell: a = 7.488 Å, b = 7.489 Å, c = 7.557 Å, α = 90.14 °, β = 90.15 °, γ = 90.27 °
Sr ×1 at 0.2506 0.2647 0.2400; neighbours 12 O at 2.43–3.11 Å
Sr ×1 at 0.7496 0.2413 0.2589; neighbours 12 O at 2.41–3.06 Å
Ca ×1 at 0.2497 0.2637 0.7417; neighbours 12 O at 2.29–3.00 Å
Ca ×1 at 0.2494 0.7737 0.7380; neighbours 10 O at 2.32–2.87 Å
Ca ×1 at 0.2522 0.7631 0.2235; neighbours 12 O at 2.36–3.14 Å
Ca ×1 at 0.7479 0.2318 0.7703; neighbours 12 O at 2.35–3.03 Å
Ca ×1 at 0.7500 0.7234 0.7653; neighbours 10 O at 2.34–2.86 Å
Ca ×1 at 0.7504 0.7392 0.2653; neighbours 11 O at 2.31–3.15 Å
Fe ×1 at 1.0000 0.9980 0.9972; neighbours 6 O at 1.86–1.90 Å
Co ×1 at 0.9998 0.9996 0.5021; neighbours 6 O at 1.78–2.01 Å
Co ×1 at 0.0004 0.5018 0.9982; neighbours 6 O at 1.85–1.94 Å
Co ×1 at 0.0003 0.5037 0.5041; neighbours 6 O at 1.78–2.02 Å
Co ×1 at 0.5005 0.9972 0.9964; neighbours 6 O at 1.87–1.91 Å
Co ×1 at 0.4998 0.9977 0.5017; neighbours 6 O at 1.78–2.02 Å
Co ×1 at 0.5002 0.5020 0.9986; neighbours 6 O at 1.86–1.92 Å
Co ×1 at 0.4994 0.5022 0.5052; neighbours 6 O at 1.78–2.00 Å
O ×1 at 0.2488 0.0162 0.0326; neighbours 1 Fe at 1.89 Å, 1 Co at 1.91 Å, 3 Ca at 2.38–2.88 Å, 1 Sr at 2.43 Å
O ×1 at 0.2638 0.9714 0.4698; neighbours 2 Co at 1.79–2.00 Å, 3 Ca at 2.43–3.00 Å, 1 Sr at 2.81 Å
O ×1 at 0.2496 0.4684 0.9674; neighbours 2 Co at 1.90 Å, 3 Ca at 2.29–2.93 Å, 1 Sr at 2.57 Å
O ×1 at 0.2355 0.5203 0.5370; neighbours 2 Co at 1.78–2.00 Å, 3 Ca at 2.43–2.99 Å, 1 Sr at 2.95 Å
O ×1 at 0.7512 0.9713 0.9552; neighbours 1 Fe at 1.90 Å, 1 Co at 1.91 Å, 3 Ca at 2.34–2.92 Å, 1 Sr at 3.06 Å
O ×1 at 0.7349 0.0214 0.5289; neighbours 2 Co at 1.78–2.00 Å, 3 Ca at 2.41–2.90 Å, 1 Sr at 2.63 Å
O ×1 at 0.7508 0.5396 0.0323; neighbours 2 Co at 1.91 Å, 3 Ca at 2.31–3.03 Å, 1 Sr at 2.82 Å
O ×1 at 0.7647 0.4915 0.4758; neighbours 2 Co at 1.78–2.00 Å, 3 Ca at 2.45–2.96 Å, 1 Sr at 2.49 Å
O ×1 at 0.9725 0.2463 0.0277; neighbours 1 Fe at 1.89 Å, 1 Co at 1.94 Å, 2 Sr at 2.42–2.63 Å, 2 Ca at 2.57–3.00 Å
O ×1 at 0.0192 0.2354 0.4787; neighbours 2 Co at 1.78–2.02 Å, 2 Sr at 2.51–2.61 Å, 2 Ca at 2.64–3.00 Å
O ×1 at 0.0309 0.7504 0.9556; neighbours 1 Fe at 1.90 Å, 1 Co at 1.90 Å, 4 Ca at 2.33–3.15 Å
O ×1 at 0.9762 0.7661 0.5359; neighbours 2 Co at 1.78–1.99 Å, 4 Ca at 2.45–3.14 Å
O ×1 at 0.5283 0.2488 0.0270; neighbours 2 Co at 1.91 Å, 2 Sr at 2.41–2.64 Å, 2 Ca at 2.55–3.00 Å
O ×1 at 0.4797 0.2659 0.4804; neighbours 2 Co at 1.78–2.02 Å, 2 Sr at 2.49–2.63 Å, 2 Ca at 2.62–2.98 Å
O ×1 at 0.4672 0.7492 0.9560; neighbours 2 Co at 1.90 Å, 3 Ca at 2.32–2.59 Å
O ×1 at 0.5224 0.7368 0.5362; neighbours 2 Co at 1.78–1.98 Å, 4 Ca at 2.43–3.11 Å
O ×1 at 0.0371 0.0351 0.7568; neighbours 1 Fe at 1.86 Å, 1 Co at 1.96 Å, 3 Ca at 2.34–2.63 Å
O ×1 at 0.9702 0.9624 0.2401; neighbours 1 Fe at 1.87 Å, 1 Co at 2.01 Å, 2 Ca at 2.35–2.59 Å, 2 Sr at 2.67–3.08 Å
O ×1 at 0.9613 0.4634 0.7596; neighbours 2 Co at 1.85–1.98 Å, 3 Ca at 2.35–2.64 Å
O ×1 at 0.0317 0.5370 0.2423; neighbours 2 Co at 1.88–2.01 Å, 2 Ca at 2.36–2.61 Å, 2 Sr at 2.62–3.06 Å
O ×1 at 0.4611 0.0362 0.7552; neighbours 2 Co at 1.87–1.96 Å, 3 Ca at 2.33–2.60 Å
O ×1 at 0.5327 0.9615 0.2400; neighbours 2 Co at 1.88–2.01 Å, 2 Ca at 2.34–2.57 Å, 2 Sr at 2.65–3.11 Å
O ×1 at 0.5396 0.4645 0.7587; neighbours 2 Co at 1.86–1.96 Å, 3 Ca at 2.35–2.64 Å
O ×1 at 0.4703 0.5378 0.2440; neighbours 2 Co at 1.89–2.00 Å, 2 Ca at 2.36–2.58 Å, 2 Sr at 2.62–3.06 Å
Volume 423.7 Å³ per formula unit, formation energy -7462 kJ/mol

---

Sr2Ca2CoFe3O12
Space group P1 (No. 1), 40 atoms in the conventional cell
Cell: a = 7.507 Å, b = 7.577 Å, c = 7.588 Å, α = 90.03 °, β = 90.00 °, γ = 90.10 °
Sr ×1 at 0.9983 0.7459 0.2519; neighbours 12 O at 2.50–2.90 Å
Sr ×1 at 0.9983 0.2480 0.2505; neighbours 12 O at 2.59–2.83 Å
Sr ×1 at 0.4960 0.2524 0.2508; neighbours 12 O at 2.49–3.00 Å
Sr ×1 at 0.5018 0.7520 0.7497; neighbours 12 O at 2.58–2.77 Å
Ca ×1 at 0.0059 0.7456 0.7499; neighbours 12 O at 2.41–3.02 Å
Ca ×1 at 0.0046 0.2486 0.7471; neighbours 12 O at 2.40–2.91 Å
Ca ×1 at 0.4947 0.7470 0.2538; neighbours 12 O at 2.40–3.03 Å
Ca ×1 at 0.5036 0.2572 0.7473; neighbours 12 O at 2.42–3.01 Å
Fe ×1 at 0.2502 0.9995 0.9982; neighbours 6 O at 1.89–1.91 Å
Fe ×1 at 0.2500 0.5000 0.9980; neighbours 6 O at 1.88–1.92 Å
Fe ×1 at 0.2500 0.9995 0.5021; neighbours 6 O at 1.89–1.93 Å
Fe ×1 at 0.7498 0.9994 0.9981; neighbours 6 O at 1.89–1.91 Å
Fe ×1 at 0.7503 0.5010 0.9980; neighbours 6 O at 1.83–1.94 Å
Fe ×1 at 0.7498 0.9993 0.5025; neighbours 6 O at 1.84–1.94 Å
Co ×1 at 0.2500 0.5001 0.5015; neighbours 6 O at 1.89–1.93 Å
Co ×1 at 0.7504 0.5005 0.5022; neighbours 6 O at 1.83–1.99 Å
O ×1 at 0.9995 0.9760 0.0168; neighbours 2 Fe at 1.89 Å, 2 Sr at 2.50–2.72 Å, 2 Ca at 2.67–2.91 Å
O ×1 at 0.0003 0.5265 0.0016; neighbours 2 Fe at 1.89 Å, 2 Sr at 2.52–2.83 Å, 2 Ca at 2.53–2.86 Å
O ×1 at 0.9997 0.9823 0.4839; neighbours 2 Fe at 1.89 Å, 2 Sr at 2.51–2.68 Å, 2 Ca at 2.70–2.84 Å
O ×1 at 0.9935 0.5151 0.4996; neighbours 2 Co at 1.83–1.93 Å, 2 Sr at 2.57–2.77 Å, 2 Ca at 2.58–2.76 Å
O ×1 at 0.5004 0.0300 0.9710; neighbours 2 Fe at 1.90 Å, 2 Ca at 2.42–3.03 Å, 2 Sr at 2.69–2.71 Å
O ×1 at 0.5000 0.4723 0.9853; neighbours 2 Fe at 1.89 Å, 2 Ca at 2.43–2.91 Å, 2 Sr at 2.62–2.77 Å
O ×1 at 0.4999 0.0237 0.5277; neighbours 2 Fe at 1.89 Å, 2 Ca at 2.43–2.95 Å, 2 Sr at 2.66–2.72 Å
O ×1 at 0.5063 0.4830 0.5103; neighbours 2 Co at 1.84–1.93 Å, 2 Ca at 2.48–2.79 Å, 2 Sr at 2.63–2.73 Å
O ×1 at 0.2711 0.0043 0.2489; neighbours 2 Fe at 1.91–1.93 Å, 3 Sr at 2.52–2.83 Å, 1 Ca at 2.58 Å
O ×1 at 0.2573 0.4951 0.2491; neighbours 1 Fe at 1.91 Å, 1 Co at 1.92 Å, 3 Sr at 2.57–2.72 Å, 1 Ca at 2.61 Å
O ×1 at 0.2227 0.9867 0.7513; neighbours 2 Fe at 1.89–1.91 Å, 3 Ca at 2.44–2.94 Å, 1 Sr at 2.75 Å
O ×1 at 0.2392 0.5097 0.7501; neighbours 1 Fe at 1.88 Å, 1 Co at 1.89 Å, 3 Ca at 2.50–2.76 Å, 1 Sr at 2.69 Å
O ×1 at 0.7322 0.0226 0.2486; neighbours 2 Fe at 1.91–1.94 Å, 3 Sr at 2.49–2.90 Å, 1 Ca at 2.74 Å
O ×1 at 0.7451 0.4798 0.2405; neighbours 1 Fe at 1.85 Å, 1 Co at 1.99 Å, 3 Sr at 2.54–2.77 Å, 1 Ca at 2.77 Å
O ×1 at 0.7768 0.9673 0.7515; neighbours 2 Fe at 1.90–1.92 Å, 3 Ca at 2.41–3.01 Å, 1 Sr at 2.63 Å
O ×1 at 0.7604 0.5287 0.7587; neighbours 1 Fe at 1.83 Å, 1 Co at 1.96 Å, 3 Ca at 2.47–2.82 Å, 1 Sr at 2.58 Å
O ×1 at 0.2778 0.7514 0.0101; neighbours 2 Fe at 1.89–1.92 Å, 2 Ca at 2.46–2.84 Å, 2 Sr at 2.59–2.79 Å
O ×1 at 0.2239 0.2486 0.9880; neighbours 2 Fe at 1.90–1.92 Å, 2 Ca at 2.46–2.78 Å, 2 Sr at 2.61–2.85 Å
O ×1 at 0.2700 0.7515 0.4908; neighbours 1 Fe at 1.89 Å, 1 Co at 1.91 Å, 2 Ca at 2.47–2.79 Å, 2 Sr at 2.62–2.73 Å
O ×1 at 0.2318 0.2485 0.5129; neighbours 1 Fe at 1.89 Å, 1 Co at 1.91 Å, 2 Ca at 2.46–2.71 Å, 2 Sr at 2.65–2.81 Å
O ×1 at 0.7180 0.7523 0.0278; neighbours 2 Fe at 1.90–1.93 Å, 2 Ca at 2.40–3.02 Å, 2 Sr at 2.66–2.71 Å
O ×1 at 0.7763 0.2485 0.9692; neighbours 2 Fe at 1.91–1.94 Å, 2 Ca at 2.40–2.65 Å, 2 Sr at 2.71–3.00 Å
O ×1 at 0.7254 0.7589 0.4734; neighbours 1 Fe at 1.84 Å, 1 Co at 1.98 Å, 2 Ca at 2.41–2.97 Å, 2 Sr at 2.65–2.69 Å
O ×1 at 0.7686 0.2412 0.5313; neighbours 1 Fe at 1.85 Å, 1 Co at 1.98 Å, 2 Ca at 2.41–2.58 Å, 2 Sr at 2.74–2.95 Å
Volume 215.8 Å³ per formula unit, formation energy -4142 kJ/mol

---

Sr7CaCo4Fe4O24
Space group R3m (No. 160), 120 atoms in the conventional cell
Cell: a = 10.746 Å, c = 13.168 Å
Sr ×9 at 0.9987 0.4993 0.2503; neighbours 12 O at 2.67–2.70 Å
Sr ×9 at 0.1660 0.8340 0.0828; neighbours 12 O at 2.68–2.72 Å
Sr ×3 at 0.3333 0.6667 0.9156; neighbours 12 O at 2.68–2.70 Å
Ca ×3 at 0.3333 0.6667 0.4202; neighbours 12 O at 2.62–2.70 Å
Fe ×3 at 0.3333 0.6667 0.6662; neighbours 6 O at 1.88 Å
Fe ×9 at 0.4995 0.9990 0.4997; neighbours 6 O at 1.86–1.92 Å
Co ×9 at 0.1672 0.8328 0.3335; neighbours 6 O at 1.84–1.94 Å
Co ×3 at 0.3333 0.6667 0.1675; neighbours 6 O at 1.94–1.96 Å
O ×9 at 0.4151 0.5849 0.5826; neighbours 2 Fe at 1.88–1.91 Å, 1 Ca at 2.62 Å, 3 Sr at 2.68–2.70 Å
O ×18 at 0.5792 0.9154 0.4183; neighbours 1 Fe at 1.86 Å, 1 Co at 1.93 Å, 1 Ca at 2.66 Å, 3 Sr at 2.69–2.72 Å
O ×9 at 0.2485 0.7515 0.2535; neighbours 2 Co at 1.84–1.94 Å, 3 Sr at 2.70–2.72 Å, 1 Ca at 2.70 Å
O ×9 at 0.5838 0.4162 0.4154; neighbours 2 Fe at 1.89–1.92 Å, 4 Sr at 2.67–2.68 Å
O ×18 at 0.7508 0.7476 0.2482; neighbours 1 Fe at 1.87 Å, 1 Co at 1.94 Å, 4 Sr at 2.68–2.70 Å
O ×9 at 0.4191 0.5809 0.0813; neighbours 2 Co at 1.85–1.96 Å, 4 Sr at 2.69 Å
Volume 439.0 Å³ per formula unit, formation energy -8005 kJ/mol

---

Sr5Ca3CoFe7O20
Space group P1 (No. 1), 144 atoms in the conventional cell
Cell: a = 10.849 Å, b = 11.197 Å, c = 17.135 Å, α = 109.06 °, β = 108.31 °, γ = 90.00 °
Sr: neighbours 9 O at 2.41–3.33 Å
Ca: neighbours 8 O at 2.29–3.14 Å
Fe: neighbours 4 to 6 O at 1.81–2.27 Å
Co: neighbours 6 O at 1.89–2.30 Å
O: neighbours 0 to 2 Fe at 1.81–2.27 Å, 0 to 4 Ca at 2.29–3.14 Å, 0 to 4 Sr at 2.41–3.33 Å, 0 to 2 Co at 1.89–2.30 Å
Volume 463.9 Å³ per formula unit, formation energy -8346 kJ/mol

---

Sr3Ca5Co7FeO24
Space group P1 (No. 1), 40 atoms in the conventional cell
Cell: a = 7.536 Å, b = 7.546 Å, c = 7.552 Å, α = 89.76 °, β = 89.78 °, γ = 89.85 °
Sr ×1 at 0.7525 0.2447 0.7358; neighbours 12 O at 2.44–3.07 Å
Sr ×1 at 0.7543 0.7407 0.7419; neighbours 12 O at 2.45–3.07 Å
Sr ×1 at 0.2483 0.7556 0.7620; neighbours 12 O at 2.41–3.06 Å
Ca ×1 at 0.7529 0.2272 0.2343; neighbours 11 O at 2.32–3.11 Å
Ca ×1 at 0.7554 0.7365 0.2377; neighbours 12 O at 2.33–3.03 Å
Ca ×1 at 0.2457 0.2617 0.7681; neighbours 11 O at 2.34–3.09 Å
Ca ×1 at 0.2434 0.2705 0.2599; neighbours 12 O at 2.36–3.14 Å
Ca ×1 at 0.2437 0.7650 0.2665; neighbours 12 O at 2.33–3.03 Å
Fe ×1 at 0.0016 0.9991 0.0021; neighbours 6 O at 1.86–1.91 Å
Co ×1 at 0.0010 0.4981 0.0042; neighbours 6 O at 1.80–1.97 Å
Co ×1 at 0.0007 0.0028 0.4957; neighbours 6 O at 1.81–1.98 Å
Co ×1 at 0.0000 0.4996 0.4966; neighbours 6 O at 1.86–1.92 Å
Co ×1 at 0.4996 0.9999 0.0015; neighbours 6 O at 1.79–2.01 Å
Co ×1 at 0.4999 0.4990 0.0060; neighbours 6 O at 1.79–2.05 Å
Co ×1 at 0.4981 0.0022 0.4950; neighbours 6 O at 1.78–2.05 Å
Co ×1 at 0.4968 0.4996 0.4982; neighbours 6 O at 1.78–2.04 Å
O ×1 at 0.7572 0.0222 0.9736; neighbours 1 Fe at 1.86 Å, 1 Co at 1.96 Å, 2 Sr at 2.45–2.76 Å, 2 Ca at 2.51–2.93 Å
O ×1 at 0.7629 0.4784 0.0319; neighbours 2 Co at 1.81–2.00 Å, 2 Ca at 2.43–2.50 Å, 2 Sr at 2.86–2.95 Å
O ×1 at 0.7632 0.9801 0.5220; neighbours 2 Co at 1.81–2.02 Å, 2 Sr at 2.45–2.57 Å, 2 Ca at 2.83–2.86 Å
O ×1 at 0.7547 0.5332 0.4738; neighbours 2 Co at 1.87–1.97 Å, 2 Ca at 2.35–2.94 Å, 2 Sr at 2.56–2.94 Å
O ×1 at 0.2447 0.9742 0.0360; neighbours 1 Fe at 1.86 Å, 1 Co at 1.95 Å, 3 Ca at 2.34–2.96 Å, 1 Sr at 2.65 Å
O ×1 at 0.2385 0.5089 0.9826; neighbours 2 Co at 1.80–1.98 Å, 3 Ca at 2.48–2.89 Å, 1 Sr at 2.49 Å
O ×1 at 0.2373 0.0286 0.4610; neighbours 2 Co at 1.81–1.99 Å, 3 Ca at 2.37–2.92 Å, 1 Sr at 3.06 Å
O ×1 at 0.2435 0.4558 0.5234; neighbours 2 Co at 1.87–1.95 Å, 3 Ca at 2.35–3.03 Å, 1 Sr at 2.90 Å
O ×1 at 0.0349 0.0346 0.7534; neighbours 1 Fe at 1.91 Å, 1 Co at 1.98 Å, 1 Ca at 2.34 Å, 3 Sr at 2.65–3.07 Å
O ×1 at 0.9820 0.4713 0.7459; neighbours 2 Co at 1.90–1.97 Å, 3 Sr at 2.44–2.95 Å, 1 Ca at 2.54 Å
O ×1 at 0.9638 0.9632 0.2455; neighbours 1 Fe at 1.88 Å, 1 Co at 1.94 Å, 4 Ca at 2.33–3.14 Å
O ×1 at 0.0331 0.5392 0.2554; neighbours 2 Co at 1.86–1.94 Å, 3 Ca at 2.33–2.57 Å
O ×1 at 0.4709 0.0256 0.7647; neighbours 2 Co at 1.81–2.05 Å, 1 Ca at 2.46 Å, 3 Sr at 2.64–3.03 Å
O ×1 at 0.5135 0.4815 0.7358; neighbours 2 Co at 1.80–2.05 Å, 3 Sr at 2.53–2.88 Å, 1 Ca at 2.63 Å
O ×1 at 0.5334 0.9736 0.2347; neighbours 2 Co at 1.79–2.00 Å, 4 Ca at 2.45–3.13 Å
O ×1 at 0.4695 0.5263 0.2653; neighbours 2 Co at 1.78–1.98 Å, 4 Ca at 2.47–3.11 Å
O ×1 at 0.0244 0.2432 0.0384; neighbours 1 Fe at 1.87 Å, 1 Co at 1.95 Å, 3 Ca at 2.36–2.63 Å, 1 Sr at 3.07 Å
O ×1 at 0.9790 0.7536 0.9754; neighbours 1 Fe at 1.87 Å, 1 Co at 1.95 Å, 2 Sr at 2.45–2.59 Å, 2 Ca at 2.60–2.98 Å
O ×1 at 0.9665 0.2530 0.4537; neighbours 2 Co at 1.91–1.93 Å, 2 Ca at 2.32–2.55 Å, 1 Sr at 2.67 Å
O ×1 at 0.0337 0.7503 0.5256; neighbours 2 Co at 1.92 Å, 2 Sr at 2.41–2.66 Å, 2 Ca at 2.51–3.03 Å
O ×1 at 0.4807 0.2624 0.0279; neighbours 2 Co at 1.80–2.00 Å, 3 Ca at 2.50–2.65 Å, 1 Sr at 3.01 Å
O ×1 at 0.5190 0.7342 0.9851; neighbours 2 Co at 1.79–2.01 Å, 2 Sr at 2.55–2.65 Å, 2 Ca at 2.62–2.97 Å
O ×1 at 0.5251 0.2359 0.4684; neighbours 2 Co at 1.79–2.01 Å, 3 Ca at 2.46–3.09 Å, 1 Sr at 2.65 Å
O ×1 at 0.4747 0.7683 0.5148; neighbours 2 Co at 1.78–2.04 Å, 2 Sr at 2.53–2.73 Å, 2 Ca at 2.56–2.98 Å
Volume 429.4 Å³ per formula unit, formation energy -7453 kJ/mol

---

Sr5Ca3Co6Fe2O20
Space group P1 (No. 1), 144 atoms in the conventional cell
Cell: a = 10.722 Å, b = 11.075 Å, c = 17.258 Å, α = 71.33 °, β = 71.95 °, γ = 89.99 °
Sr: neighbours 9 O at 2.41–3.26 Å
Ca: neighbours 8 O at 2.26–3.06 Å
Fe: neighbours 4 O at 1.83–1.91 Å
Co: neighbours 4 to 6 O at 1.79–2.36 Å
O: neighbours 0 to 2 Co at 1.79–2.36 Å, 0 to 4 Ca at 2.26–3.06 Å, 0 to 4 Sr at 2.41–3.26 Å, 0 to 2 Fe at 1.83–1.91 Å
Volume 458.7 Å³ per formula unit, formation energy -7635 kJ/mol

---

Sr2Ca2CoFe3O10
Space group P1 (No. 1), 144 atoms in the conventional cell
Cell: a = 10.780 Å, b = 11.149 Å, c = 17.072 Å, α = 71.01 °, β = 71.65 °, γ = 89.99 °
Sr: neighbours 9 O at 2.42–3.31 Å
Ca: neighbours 8 O at 2.28–3.11 Å
Fe: neighbours 4 to 6 O at 1.82–2.23 Å
Co: neighbours 6 O at 1.87–2.29 Å
O: neighbours 0 to 2 Fe at 1.82–2.23 Å, 0 to 4 Ca at 2.28–3.11 Å, 0 to 4 Sr at 2.42–3.31 Å, 0 to 2 Co at 1.87–2.29 Å
Volume 228.7 Å³ per formula unit, formation energy -4101 kJ/mol